Crystal structures (calculated, from a machine-learned potential, ±3 kJ/mol per atom)

### Mn2Bi3O7
Space group P2_1 (No. 4), 24 atoms in the conventional cell
Cell: a = 5.539 Å, b = 5.785 Å, c = 10.913 Å, β = 101.90 °
Mn ×2; neighbours 6 O at 1.86–2.40 Å
Mn ×2; neighbours 6 O at 2.00–2.44 Å
Bi ×2; neighbours 4 O at 2.19–2.29 Å
Bi ×2; neighbours 5 O at 2.12–2.64 Å
Bi ×2; neighbours 5 O at 2.20–2.76 Å
O ×2; neighbours 2 Mn at 2.14–2.22 Å, 2 Bi at 2.19–2.21 Å
O ×2; neighbours 3 Bi at 2.23–2.76 Å, 1 Mn at 2.40 Å
O ×2; neighbours 2 Bi at 2.12–2.29 Å, 1 Mn at 2.16 Å
O ×2; neighbours 2 Mn at 1.97–2.15 Å, 2 Bi at 2.20–2.64 Å
O ×2; neighbours 2 Mn at 1.86–2.00 Å, 1 Bi at 2.27 Å
O ×2; neighbours 2 Mn at 1.92–2.44 Å, 2 Bi at 2.20–2.29 Å
O ×2; neighbours 2 Mn at 1.94–2.12 Å, 2 Bi at 2.24–2.56 Å
Volume 171.1 Å³ per formula unit, formation energy -1695 kJ/mol

---

### Mn7BiO12
Space group P1 (No. 1), 20 atoms in the conventional cell
Cell: a = 6.402 Å, b = 6.426 Å, c = 6.497 Å, α = 108.86 °, β = 108.67 °, γ = 110.36 °
Mn ×1; neighbours 6 O at 1.92–2.68 Å
Mn ×1; neighbours 5 O at 1.89–2.67 Å
Mn ×1; neighbours 5 O at 1.89–2.69 Å
Mn ×1; neighbours 6 O at 1.88–2.16 Å
Mn ×1; neighbours 6 O at 1.86–2.20 Å
Mn ×1; neighbours 6 O at 1.90–2.19 Å
Mn ×1; neighbours 6 O at 1.89–2.15 Å
Bi ×1; neighbours 10 O at 2.29–2.92 Å
O ×1; neighbours 3 Mn at 1.93–1.98 Å, 1 Bi at 2.72 Å
O ×1; neighbours 3 Mn at 1.96–2.03 Å, 1 Bi at 2.31 Å
O ×1; neighbours 4 Mn at 1.92–2.67 Å, 1 Bi at 2.88 Å
O ×1; neighbours 3 Mn at 1.92–1.96 Å, 1 Bi at 2.92 Å
O ×1; neighbours 3 Mn at 1.92–2.19 Å, 1 Bi at 2.35 Å
O ×1; neighbours 4 Mn at 1.89–2.69 Å, 1 Bi at 2.82 Å
O ×1; neighbours 3 Mn at 1.86–2.08 Å, 1 Bi at 2.90 Å
O ×1; neighbours 3 Mn at 1.90–2.16 Å, 1 Bi at 2.49 Å
O ×1; neighbours 4 Mn at 1.88–2.68 Å
O ×1; neighbours 3 Mn at 1.92–2.20 Å, 1 Bi at 2.29 Å
O ×1; neighbours 4 Mn at 1.90–2.62 Å
O ×1; neighbours 3 Mn at 1.91–2.15 Å, 1 Bi at 2.50 Å
Volume 207.0 Å³ per formula unit, formation energy -3688 kJ/mol

---

### MnBiO3
Space group Pnma (No. 62), 20 atoms in the conventional cell
Cell: a = 5.647 Å, b = 7.589 Å, c = 5.543 Å
Mn ×4; neighbours 6 O at 1.91–2.21 Å
Bi ×4; neighbours 8 O at 2.26–2.78 Å
O ×4; neighbours 2 Mn at 1.98 Å, 2 Bi at 2.26–2.54 Å
O ×8; neighbours 2 Mn at 1.91–2.21 Å, 3 Bi at 2.28–2.78 Å
Volume 59.4 Å³ per formula unit, formation energy -769 kJ/mol